Crystal structures of K2SnH2OF6 (calculated, machine-learned potential, ±1.9 kcal/mol)

1) P1, 171.5 Å³ per formula unit, energy above the lowest 0.0 kcal/mol
   K: 6 to 11 F at 2.62–3.43 Å, 0 to 2 O at 2.76–2.89 Å
   Sn: 6 F at 1.94–1.97 Å
   H: 1 O at 0.96 Å
   O: 2 H at 0.96 Å, 2 K at 2.76–2.89 Å
   F: 1 Sn at 1.94–1.97 Å, 1 to 4 K at 2.62–3.43 Å

2) C2/c, 170.7 Å³ per formula unit, energy above the lowest 0.2 kcal/mol
   K: 6 to 11 F at 2.65–3.31 Å, 0 to 2 O at 2.80–2.82 Å
   Sn: 6 F at 1.95 Å
   H: 1 O at 0.96 Å
   O: 2 H at 0.96 Å, 2 K at 2.80–2.82 Å
   F: 1 Sn at 1.95 Å, 2 to 4 K at 2.65–3.31 Å